## Relaxed crystal structures (computed, ±0.03 eV/atom)

LiNiP3O9
Space group Pbcm (No. 57), 56 atoms in the conventional cell
Cell: a = 4.997 Å, b = 11.827 Å, c = 12.812 Å
Li ×4 at 0.0232 0.9936 0.7500; neighbours 5 O at 1.94–2.47 Å
Ni ×4 at 0.0000 0.0000 0.5000; neighbours 6 O at 2.01–2.12 Å
P ×4 at 0.7525 0.2500 0.0000; neighbours 4 O at 1.48–1.60 Å
P ×8 at 0.5077 0.9168 0.8658; neighbours 4 O at 1.49–1.60 Å
O ×8 at 0.8999 0.3441 0.4504; neighbours 1 P at 1.48 Å, 1 Ni at 2.01 Å
O ×8 at 0.1997 0.0586 0.1354; neighbours 1 P at 1.49 Å, 1 Li at 1.94 Å, 1 Ni at 2.12 Å
O ×8 at 0.3210 0.0058 0.5968; neighbours 1 P at 1.49 Å, 1 Ni at 2.03 Å, 1 Li at 2.47 Å
O ×4 at 0.4106 0.6123 0.2500; neighbours 2 P at 1.60 Å, 1 Li at 2.31 Å
O ×8 at 0.4596 0.7012 0.0820; neighbours 2 P at 1.57–1.60 Å
Volume 189.3 Å³ per formula unit, formation energy -2.323 eV/atom

Li2VF5
Space group P2_1/c (No. 14), 32 atoms in the conventional cell
Cell: a = 5.115 Å, b = 9.342 Å, c = 7.824 Å, β = 110.28 °
Li ×4 at 0.7967 0.8064 0.0926; neighbours 4 F at 1.84–1.97 Å
Li ×4 at 0.7995 0.1857 0.1052; neighbours 4 F at 1.84–1.88 Å
V ×4 at 0.5958 0.4960 0.2106; neighbours 6 F at 1.86–2.04 Å
F ×4 at 0.7070 0.1069 0.2917; neighbours 1 Li at 1.84 Å, 1 V at 1.86 Å
F ×4 at 0.5312 0.3768 0.3915; neighbours 2 Li at 1.85 Å, 1 V at 1.92 Å
F ×4 at 0.6474 0.6133 0.0147; neighbours 1 Li at 1.97 Å, 2 V at 1.98–2.04 Å
F ×4 at 0.8522 0.6241 0.3875; neighbours 2 Li at 1.84 Å, 1 V at 1.95 Å
F ×4 at 0.8895 0.3664 0.2153; neighbours 2 Li at 1.87 Å, 1 V at 1.92 Å
Volume 87.7 Å³ per formula unit, formation energy -3.168 eV/atom